Crystal structure (computed, ±3 kJ/mol per atom)

### Ca2TiTaO6
Space group P2_1/m (No. 11), 20 atoms in the conventional cell
Cell: a = 5.462 Å, b = 7.674 Å, c = 5.633 Å, β = 90.20 °
Ca ×2 at 0.9865 0.7500 0.9549; neighbours 8 O at 2.34–2.74 Å
Ca ×2 at 0.5139 0.7500 0.4392; neighbours 8 O at 2.34–2.71 Å
Ta ×2 at 0.0000 0.0000 0.5000; neighbours 6 O at 1.96–2.00 Å
Ti ×2 at 0.5000 0.0000 0.0000; neighbours 6 O at 1.98–2.10 Å
O ×4 at 0.1949 0.4497 0.7861; neighbours 1 Ta at 1.97 Å, 1 Ti at 2.09 Å, 3 Ca at 2.34–2.74 Å
O ×4 at 0.7117 0.5482 0.6971; neighbours 1 Ta at 1.96 Å, 1 Ti at 2.10 Å, 3 Ca at 2.38–2.71 Å
O ×2 at 0.9031 0.2500 0.4701; neighbours 2 Ta at 2.00 Å, 2 Ca at 2.34–2.47 Å
O ×2 at 0.4102 0.7500 0.0238; neighbours 2 Ti at 1.98 Å, 2 Ca at 2.34–2.41 Å
Volume 118.1 Å³ per formula unit, formation energy -3223 kJ/mol